# Relaxed crystal structures (computed, ±0.7 kcal/mol per atom)

MnAs2S2O4F12
Space group Fdd2 (No. 43), 168 atoms in the conventional cell
Cell: a = 15.017 Å, b = 18.003 Å, c = 8.883 Å
Mn ×8 at 0.2500 0.2500 0.7974
As ×16 at 0.1607 0.4420 0.7342
S ×16 at 0.0938 0.1525 0.0033
O ×16 at 0.1621 0.2066 0.9663
O ×16 at 0.0663 0.1044 0.8850
F ×16 at 0.1660 0.3453 0.7709
F ×16 at 0.0854 0.4487 0.8869
F ×16 at 0.7335 0.4321 0.0895
F ×16 at 0.0720 0.4269 0.6201
F ×16 at 0.2456 0.4529 0.8603
F ×16 at 0.1540 0.0360 0.2096
Volume 300.2 Å³ per formula unit, formation energy −1006 kcal/mol

AsNF6
Space group P1 (No. 1), 8 atoms in the conventional cell
Cell: a = 4.840 Å, b = 5.099 Å, c = 5.713 Å, α = 83.83 °, β = 83.10 °, γ = 74.98 °
As ×1 at 0.0268 0.0450 0.9365
N ×1 at 0.5872 0.5327 0.4477
F ×1 at 0.2051 0.1233 0.6814
F ×1 at 0.7294 0.9392 0.9297
F ×1 at 0.2262 0.7191 0.9367
F ×1 at 0.7599 0.6976 0.4349
F ×1 at 0.1395 0.0729 0.1953
F ×1 at 0.8258 0.3701 0.9378
Volume 134.8 Å³ per formula unit, formation energy −249 kcal/mol